## Crystal structures (calculated, from a machine-learned potential, ±0.05 eV per atom)

### NiCN2
Space group P6_3/mmc (No. 194), 8 atoms in the conventional cell
Cell: a = 3.143 Å, c = 9.252 Å
Ni ×2; neighbours 6 N at 2.11 Å
C ×2; neighbours 2 N at 1.23 Å
N ×4; neighbours 1 C at 1.23 Å, 3 Ni at 2.11 Å
Volume 39.6 Å³ per formula unit, formation energy 0.62 eV per formula unit
Same arrangement of atoms: ScBN2, InBN2

### Ni4CN4
Space group Pnma (No. 62), 36 atoms in the conventional cell
Cell: a = 8.932 Å, b = 2.776 Å, c = 14.764 Å
Ni ×4; neighbours 4 N at 1.92–2.10 Å
Ni ×4; neighbours 4 N at 1.87–1.97 Å
Ni ×4; neighbours 4 N at 1.93–1.95 Å
Ni ×4; neighbours 3 N at 1.82–1.96 Å
C ×4; neighbours 2 N at 1.20–1.25 Å
N ×4; neighbours 5 Ni at 1.92–1.96 Å
N ×4; neighbours 5 Ni at 1.82–1.95 Å
N ×4; neighbours 1 C at 1.25 Å, 3 Ni at 1.97–2.10 Å
N ×4; neighbours 1 C at 1.20 Å, 2 Ni at 1.95 Å
Volume 91.5 Å³ per formula unit, formation energy 3.19 eV per formula unit

### NiC4N2S4O12
Space group P1 (No. 1), 23 atoms in the conventional cell
Cell: a = 6.768 Å, b = 6.943 Å, c = 9.465 Å, α = 71.89 °, β = 76.01 °, γ = 69.22 °
Ni ×1; neighbours 6 O at 1.85–2.10 Å
C ×1; neighbours 1 O at 1.13 Å
C ×1; neighbours 1 O at 1.13 Å
C ×1; neighbours 1 O at 1.13 Å
C ×1; neighbours 1 O at 1.13 Å
S ×1; neighbours 1 O at 1.44 Å, 1 N at 1.55 Å
S ×1; neighbours 1 O at 1.44 Å, 1 N at 1.54 Å
S ×1; neighbours 1 O at 1.48 Å, 1 N at 1.63 Å, 1 S at 2.36 Å
S ×1; neighbours 1 O at 1.49 Å, 1 N at 1.63 Å, 1 S at 2.36 Å
N ×1; neighbours 2 S at 1.55–1.63 Å
N ×1; neighbours 2 S at 1.54–1.63 Å
O ×1; neighbours 1 S at 1.44 Å
O ×1; neighbours 1 S at 1.44 Å
O ×1; neighbours 1 C at 1.13 Å
O ×1; neighbours 1 C at 1.13 Å
O ×1; neighbours 1 C at 1.13 Å
O ×1; neighbours 1 C at 1.13 Å
O ×1; neighbours 1 S at 1.48 Å, 1 Ni at 2.10 Å
O ×1; neighbours 1 S at 1.49 Å, 1 Ni at 2.08 Å
O ×1; neighbours 1 O at 1.31 Å, 1 Ni at 1.91 Å
O ×1; neighbours 1 O at 1.38 Å, 1 Ni at 1.87 Å
O ×1; neighbours 1 O at 1.31 Å, 1 Ni at 1.92 Å
O ×1; neighbours 1 O at 1.38 Å, 1 Ni at 1.85 Å
Volume 390.9 Å³ per formula unit, formation energy -7.55 eV per formula unit

### Ni2C15NSe4S16
Space group P1 (No. 1), 38 atoms in the conventional cell
Cell: a = 6.369 Å, b = 7.129 Å, c = 16.982 Å, α = 96.58 °, β = 94.67 °, γ = 99.48 °
Ni ×1; neighbours 4 S at 2.16 Å
Ni ×1; neighbours 4 S at 2.15 Å
C ×1; neighbours 1 N at 1.18 Å
C ×1; neighbours 1 C at 1.21 Å, 1 Se at 1.82 Å
C ×1; neighbours 1 C at 1.40 Å, 2 S at 1.69–1.73 Å
C ×1; neighbours 1 C at 1.39 Å, 2 S at 1.69–1.74 Å
C ×1; neighbours 2 S at 1.68 Å, 1 Se at 1.90 Å
C ×1; neighbours 2 S at 1.72 Å, 1 Se at 1.80 Å
C ×1; neighbours 1 C at 1.38 Å, 2 S at 1.72 Å
C ×1; neighbours 1 C at 1.38 Å, 2 S at 1.70–1.74 Å
C ×1; neighbours 2 S at 1.72 Å, 1 Se at 1.79 Å
C ×1; neighbours 2 S at 1.72 Å, 1 Se at 1.80 Å
C ×1; neighbours 1 C at 1.40 Å, 2 S at 1.68–1.73 Å
C ×1; neighbours 1 C at 1.39 Å, 2 S at 1.69–1.74 Å
C ×1; neighbours 1 C at 1.38 Å, 2 S at 1.71 Å
C ×1; neighbours 1 C at 1.38 Å, 2 S at 1.70–1.74 Å
C ×1; neighbours 1 C at 1.21 Å, 1 N at 1.31 Å
Se ×1; neighbours 1 C at 1.79 Å
Se ×1; neighbours 1 C at 1.80 Å
Se ×1; neighbours 2 C at 1.82–1.90 Å
Se ×1; neighbours 1 C at 1.80 Å
S ×1; neighbours 2 C at 1.73 Å
S ×1; neighbours 2 C at 1.73 Å
S ×1; neighbours 2 C at 1.72 Å
S ×1; neighbours 2 C at 1.72–1.74 Å
S ×1; neighbours 2 C at 1.68–1.72 Å
S ×1; neighbours 2 C at 1.72 Å
S ×1; neighbours 1 C at 1.69 Å, 1 Ni at 2.17 Å
S ×1; neighbours 1 C at 1.69 Å, 1 Ni at 2.16 Å
S ×1; neighbours 1 C at 1.71 Å, 1 Ni at 2.16 Å
S ×1; neighbours 1 C at 1.70 Å, 1 Ni at 2.15 Å
S ×1; neighbours 1 C at 1.68 Å, 1 Ni at 2.16 Å
S ×1; neighbours 1 C at 1.69 Å, 1 Ni at 2.15 Å
S ×1; neighbours 2 C at 1.68–1.73 Å
S ×1; neighbours 2 C at 1.72 Å
S ×1; neighbours 1 C at 1.72 Å, 1 Ni at 2.17 Å
S ×1; neighbours 1 C at 1.70 Å, 1 Ni at 2.15 Å
N ×1; neighbours 2 C at 1.18–1.31 Å
Volume 751.6 Å³ per formula unit, formation energy 14.27 eV per formula unit

### Tl2NiC4N4
Space group P2_1/c (No. 14), 22 atoms in the conventional cell
Cell: a = 6.167 Å, b = 7.116 Å, c = 9.796 Å, β = 112.96 °
Tl ×4; neighbours 5 N at 2.79–3.03 Å
Ni ×2; neighbours 4 C at 1.86 Å
C ×4; neighbours 1 N at 1.17 Å, 1 Ni at 1.86 Å
C ×4; neighbours 1 N at 1.17 Å, 1 Ni at 1.86 Å
N ×4; neighbours 1 C at 1.17 Å, 2 Tl at 2.79 Å
N ×4; neighbours 1 C at 1.17 Å, 3 Tl at 2.87–3.03 Å
Volume 197.9 Å³ per formula unit, formation energy 3.05 eV per formula unit

### CNO
Space group P2_1/c (No. 14), 12 atoms in the conventional cell
Cell: a = 3.489 Å, b = 10.058 Å, c = 5.662 Å, β = 127.41 °
C ×4; neighbours 1 O at 1.16 Å, 1 N at 1.23 Å
N ×4; neighbours 1 C at 1.23 Å, 1 N at 1.38 Å
O ×4; neighbours 1 C at 1.16 Å
Volume 39.5 Å³ per formula unit, formation energy -0.26 eV per formula unit